## Relaxed crystal structure (computed, machine-learned potential, ±0.05 eV per atom)

### PmSi3
Space group P6_3/mmc (No. 194), 8 atoms in the conventional cell
Cell: a = 6.044 Å, c = 4.583 Å
Pm ×2 at 0.6667 0.3333 0.2500; neighbours 12 Si at 3.04–3.07 Å, 8 Pm at 4.17–4.58 Å
Si ×6 at 0.8624 0.1376 0.7500; neighbours 2 Si at 2.50 Å, 4 Pm at 3.04–3.07 Å
Volume 72.5 Å³ per formula unit, formation energy −1.32 eV per formula unit

* * *

## Crystal structures of Pm3Sm (±7 meV/atom)

a) I4/mmm, 128.6 Å³ per formula unit, relative energy 2 meV/atom; a = 5.047 Å, c = 10.097 Å
   Pm (0.000, 0.500, 0.250): 8 Pm at 3.57 Å, 4 Sm at 3.57 Å
   Pm (0.000, 0.000, 0.500): 4 Sm at 3.57 Å, 8 Pm at 3.57 Å
   Sm (0.000, 0.000, 0.000): 12 Pm at 3.57 Å

b) P6_3/mmc, 130.4 Å³ per formula unit, relative energy 0 meV/atom; a = 7.207 Å, c = 5.799 Å
   Pm (0.333, 0.166, 0.750): 8 Pm at 3.57–3.61 Å, 4 Sm at 3.57–3.60 Å
   Sm (0.667, 0.333, 0.250): 12 Pm at 3.57–3.60 Å

c) Pm-3m, 128.5 Å³ per formula unit, relative energy 2 meV/atom; a = 5.046 Å
   Pm (0.500, 0.000, 0.000): 4 Sm at 3.57 Å, 8 Pm at 3.57 Å
   Sm (0.500, 0.500, 0.500): 12 Pm at 3.57 Å

* * *

## PmSmZ2 in Fm-3m (No. 225): Z = Al, Ga and Tl (±0.05 eV per atom)

PmSmAl2: a 7.273 Å; volume per formula unit 96.2 Å³; Z–Pm distance 3.15 Å; formation energy -1.80 eV per formula unit. PmSmGa2: a 7.199 Å; volume per formula unit 93.3 Å³; Z–Pm distance 3.12 Å; formation energy -2.65 eV per formula unit. PmSmTl2: a 7.628 Å; volume per formula unit 111.0 Å³; Z–Pm distance 3.30 Å; formation energy -2.28 eV per formula unit.